Crystal structures (computed, ±5 kJ/mol per atom)

### AlFeN2
Space group Pna2_1 (No. 33), 16 atoms in the conventional cell
Cell: a = 5.473 Å, b = 6.348 Å, c = 5.057 Å
Al ×4; neighbours 4 N at 1.88 Å
Fe ×4; neighbours 4 N at 1.96 Å
N ×4; neighbours 2 Al at 1.88 Å, 2 Fe at 1.96 Å
N ×4; neighbours 2 Al at 1.88 Å, 2 Fe at 1.97 Å
Volume 43.9 Å³ per formula unit, formation energy -267 kJ/mol

### BaSmEuMnO6
Space group F-43m (No. 216), 40 atoms in the conventional cell
Cell: a = 8.157 Å
Ba ×4; neighbours 12 O at 2.89 Å
Sm ×4; neighbours 6 O at 2.20 Å
Eu ×4; neighbours 12 O at 2.89 Å
Mn ×4; neighbours 6 O at 1.88 Å
O ×24; neighbours 1 Mn at 1.88 Å, 1 Sm at 2.20 Å, 2 Eu at 2.89 Å, 2 Ba at 2.89 Å
Volume 135.7 Å³ per formula unit, formation energy -2745 kJ/mol

### Hf2IrRh
Space group Fm-3m (No. 225), 16 atoms in the conventional cell
Cell: a = 6.488 Å
Hf ×8; neighbours 4 Ir at 2.81 Å, 4 Rh at 2.81 Å, 6 Hf at 3.24 Å
Ir ×4; neighbours 8 Hf at 2.81 Å, 6 Rh at 3.24 Å
Rh ×4; neighbours 8 Hf at 2.81 Å, 6 Ir at 3.24 Å
Volume 68.3 Å³ per formula unit, formation energy -353 kJ/mol

### Ho3GaO6
Space group Cmc2_1 (No. 36), 40 atoms in the conventional cell
Cell: a = 8.792 Å, b = 11.017 Å, c = 5.375 Å
Ho ×4; neighbours 7 O at 2.25–2.40 Å
Ho ×8; neighbours 7 O at 2.18–2.54 Å
Ga ×4; neighbours 4 O at 1.83–1.87 Å
O ×4; neighbours 1 Ga at 1.83 Å, 3 Ho at 2.33–2.39 Å
O ×4; neighbours 1 Ga at 1.87 Å, 4 Ho at 2.50–2.54 Å
O ×8; neighbours 4 Ho at 2.18–2.28 Å
O ×8; neighbours 1 Ga at 1.86 Å, 3 Ho at 2.26–2.40 Å
Volume 130.2 Å³ per formula unit, formation energy -3411 kJ/mol

* * *

Crystal structures (±0.05 eV per atom)

NaBi5Nb4O18
Space group Cm (No. 8), 56 atoms in the conventional cell
Cell: a = 5.455 Å, b = 24.766 Å, c = 5.496 Å, β = 91.08 °
Na ×2 at 0.2362 0.5000 0.4864
Nb ×4 at 0.7407 0.0843 0.9600
Nb ×4 at 0.7406 0.4148 0.4623
Bi ×4 at 0.7716 0.3008 0.0246
Bi ×4 at 0.7225 0.1993 0.5247
Bi ×2 at 0.2173 0.0000 0.0065
O ×4 at 0.0449 0.4326 0.2207
O ×4 at 0.4700 0.0674 0.7169
O ×4 at 0.6916 0.1583 0.9390
O ×4 at 0.8129 0.3416 0.4272
O ×4 at 0.5632 0.4148 0.1275
O ×4 at 0.9599 0.0890 0.6412
O ×2 at 0.3273 0.5000 0.9209
O ×2 at 0.1851 0.0000 0.4007
O ×4 at 0.5136 0.2507 0.2394
O ×4 at 0.9854 0.2504 0.7396
Volume 371.2 Å³ per formula unit, formation energy -59.94 eV per formula unit

LiSr4Mn2Ga2O10
Space group P1 (No. 1), 19 atoms in the conventional cell
Cell: a = 5.545 Å, b = 5.653 Å, c = 9.023 Å, α = 71.78 °, β = 72.55 °, γ = 89.92 °
Sr ×1 at 0.5979 0.1301 0.7969
Sr ×1 at 0.3862 0.8772 0.2089
Sr ×1 at 0.0970 0.5690 0.7937
Sr ×1 at 0.9100 0.4130 0.2073
Li ×1 at 0.9634 0.9734 0.5814
Mn ×1 at 0.4998 0.4993 0.0068
Mn ×1 at 0.9934 0.9926 0.0050
Ga ×1 at 0.6475 0.8028 0.4929
Ga ×1 at 0.3690 0.2080 0.4853
O ×1 at 0.2451 0.7650 0.9880
O ×1 at 0.7681 0.7695 0.9801
O ×1 at 0.2364 0.2354 0.0054
O ×1 at 0.7536 0.2331 0.0079
O ×1 at 0.6829 0.6323 0.6912
O ×1 at 0.3741 0.3999 0.2821
O ×1 at 0.1303 0.1935 0.6768
O ×1 at 0.8405 0.8031 0.2926
O ×1 at 0.7003 0.1434 0.4983
O ×1 at 0.3045 0.8595 0.4994
Volume 254.9 Å³ per formula unit, formation energy -48.79 eV per formula unit

CaYPd2
Space group Fm-3m (No. 225), 16 atoms in the conventional cell
Cell: a = 6.948 Å
Ca ×4 at 0.0000 0.5000 0.0000
Y ×4 at 0.5000 0.5000 0.0000
Pd ×8 at 0.2500 0.7500 0.7500
Volume 83.9 Å³ per formula unit, formation energy -3.00 eV per formula unit
Same arrangement of atoms: FeRhAl2, TmAg2Cd, V2MoOs, Sc2MnGe